## Al4Fe3O12 polymorphs (calculated, ±3 kcal/mol)

1) Cm, 194.7 Å³ per formula unit, relative energy 2.4 kcal/mol; a = 9.907 Å, b = 5.675 Å, c = 13.849 Å, β = 90.3 °
   Al: 6 O at 1.82–2.28 Å
   Fe: 4 to 6 O at 1.61–2.02 Å
   O: 0 to 2 Fe at 1.61–2.02 Å, 1 to 3 Al at 1.82–2.28 Å

2) P1, 195.0 Å³ per formula unit, relative energy 0.0 kcal/mol; a = 5.669 Å, b = 5.719 Å, c = 13.850 Å, α = 89.1 °, β = 89.8 °, γ = 60.3 °
   Al: 6 O at 1.81–2.31 Å
   Fe: 4 to 6 O at 1.61–2.01 Å
   O: 0 to 2 Fe at 1.61–2.01 Å, 1 to 3 Al at 1.81–2.31 Å

3) Cm, 191.5 Å³ per formula unit, relative energy 4.8 kcal/mol; a = 9.580 Å, b = 5.790 Å, c = 13.816 Å, β = 91.9 °
   Al: 4 to 6 O at 1.73–1.96 Å
   Fe: 6 O at 1.72–2.13 Å
   O: 0 to 2 Al at 1.73–1.96 Å, 1 to 2 Fe at 1.72–2.13 Å

4) C2/m, 191.0 Å³ per formula unit, relative energy 15.9 kcal/mol; a = 9.720 Å, b = 5.672 Å, c = 13.857 Å, β = 90.8 °
   Al: 6 O at 1.84–2.04 Å
   Fe: 4 O at 1.64–1.96 Å
   O: 1 Fe at 1.64–1.96 Å, 1 to 3 Al at 1.84–2.04 Å